## Crystal structure (computed, machine-learned potential, ±0.03 eV/atom)

### Cs2AgPrCl6
Space group Fm-3m (No. 225), 40 atoms in the conventional cell
Cell: a = 10.790 Å
Cs ×8; neighbours 12 Cl at 3.81 Å
Pr ×4; neighbours 6 Cl at 2.70 Å
Ag ×4; neighbours 6 Cl at 2.70 Å
Cl ×24; neighbours 1 Ag at 2.70 Å, 1 Pr at 2.70 Å, 4 Cs at 3.81 Å
Volume 314.1 Å³ per formula unit, formation energy -2.159 eV/atom